# Crystal structures (calculated, ±3 kJ/mol per atom)

### Cr3P4O16
Space group C2 (No. 5), 92 atoms in the conventional cell
Cell: a = 19.119 Å, b = 6.248 Å, c = 10.512 Å, β = 91.04 °
Cr ×4 at 0.1553 0.5034 0.0009; neighbours 6 O at 1.75–2.03 Å
Cr ×4 at 0.3445 0.9964 0.5056; neighbours 6 O at 1.75–2.03 Å
Cr ×4 at 0.2500 0.7504 0.7503; neighbours 6 O at 1.90–2.01 Å
P ×4 at 0.0885 0.3287 0.2445; neighbours 4 O at 1.45–1.60 Å
P ×4 at 0.2021 0.9985 0.4977; neighbours 4 O at 1.49–1.59 Å
P ×4 at 0.4084 0.1534 0.2557; neighbours 4 O at 1.51–1.54 Å
P ×4 at 0.2020 0.0044 0.9985; neighbours 4 O at 1.49–1.59 Å
O ×4 at 0.3473 0.6853 0.7536; neighbours 1 P at 1.52 Å, 1 Cr at 1.90 Å
O ×4 at 0.0984 0.4888 0.3627; neighbours 1 P at 1.60 Å, 1 Cr at 1.75 Å
O ×4 at 0.2586 0.0356 0.3913; neighbours 1 P at 1.59 Å, 2 Cr at 2.01–2.03 Å
O ×4 at 0.0188 0.7560 0.7250; neighbours 1 P at 1.54 Å
O ×4 at 0.1586 0.1936 0.5208; neighbours 1 P at 1.50 Å, 1 Cr at 1.91 Å
O ×4 at 0.4057 0.0051 0.3723; neighbours 1 P at 1.54 Å, 1 Cr at 1.84 Å
O ×4 at 0.1583 0.8044 0.4734; neighbours 1 P at 1.49 Å, 1 Cr at 1.94 Å
O ×4 at 0.3416 0.6998 0.0266; neighbours 1 P at 1.50 Å, 1 Cr at 1.92 Å
O ×4 at 0.0937 0.5198 0.8668; neighbours 1 P at 1.53 Å, 1 Cr at 1.82 Å
O ×4 at 0.1581 0.8110 0.0215; neighbours 1 P at 1.49 Å, 1 Cr at 1.93 Å
O ×4 at 0.2578 0.9681 0.8901; neighbours 1 P at 1.59 Å, 2 Cr at 2.01 Å
O ×4 at 0.0187 0.2366 0.2408; neighbours 1 P at 1.45 Å
O ×4 at 0.2410 0.5402 0.8920; neighbours 1 P at 1.59 Å, 2 Cr at 2.00–2.03 Å
O ×4 at 0.2582 0.9638 0.6095; neighbours 1 P at 1.59 Å, 2 Cr at 2.00 Å
O ×4 at 0.4003 0.9961 0.8683; neighbours 1 P at 1.60 Å, 1 Cr at 1.75 Å
O ×4 at 0.3481 0.3106 0.2541; neighbours 1 P at 1.51 Å, 1 Cr at 1.91 Å
Volume 313.9 Å³ per formula unit, formation energy -4735 kJ/mol

### CrPO4
Space group P2_1/c (No. 14), 24 atoms in the conventional cell
Cell: a = 5.166 Å, b = 9.105 Å, c = 8.741 Å, β = 120.09 °
Cr ×4 at 0.1164 0.8677 0.9447; neighbours 5 O at 1.87–2.02 Å
P ×4 at 0.7984 0.5887 0.7141; neighbours 4 O at 1.50–1.58 Å
O ×4 at 0.9735 0.3331 0.1221; neighbours 1 P at 1.50 Å, 1 Cr at 1.90 Å
O ×4 at 0.4924 0.6585 0.6461; neighbours 1 P at 1.52 Å, 1 Cr at 1.87 Å
O ×4 at 0.8009 0.4208 0.7386; neighbours 1 P at 1.54 Å, 1 Cr at 1.92 Å
O ×4 at 0.8808 0.9107 0.0622; neighbours 1 P at 1.58 Å, 2 Cr at 1.99–2.02 Å
Volume 88.9 Å³ per formula unit, formation energy -1312 kJ/mol

### CrP4O12
Space group P2_1/c (No. 14), 68 atoms in the conventional cell
Cell: a = 7.984 Å, b = 8.797 Å, c = 14.928 Å, β = 121.92 °
Cr ×4 at 0.3461 0.2527 0.4995; neighbours 6 O at 1.80–1.94 Å
P ×4 at 0.6867 0.0149 0.1472; neighbours 4 O at 1.49–1.57 Å
P ×4 at 0.3205 0.0037 0.1465; neighbours 4 O at 1.44–1.60 Å
P ×4 at 0.0250 0.4971 0.8551; neighbours 4 O at 1.45–1.63 Å
P ×4 at 0.6111 0.9856 0.6466; neighbours 4 O at 1.50–1.57 Å
O ×4 at 0.1380 0.9098 0.7526; neighbours 2 P at 1.56–1.63 Å
O ×4 at 0.4099 0.8677 0.9375; neighbours 1 P at 1.49 Å, 1 Cr at 1.94 Å
O ×4 at 0.6339 0.5893 0.2480; neighbours 2 P at 1.57–1.60 Å
O ×4 at 0.7417 0.8641 0.9323; neighbours 1 P at 1.54 Å, 1 Cr at 1.80 Å
O ×4 at 0.8797 0.8722 0.5648; neighbours 1 P at 1.50 Å, 1 Cr at 1.88 Å
O ×4 at 0.7664 0.8782 0.1201; neighbours 1 P at 1.51 Å, 1 Cr at 1.88 Å
O ×4 at 0.4737 0.3822 0.1175; neighbours 1 P at 1.50 Å, 1 Cr at 1.91 Å
O ×4 at 0.1911 0.6257 0.6190; neighbours 1 P at 1.44 Å
O ×4 at 0.5409 0.8638 0.5638; neighbours 1 P at 1.50 Å, 1 Cr at 1.91 Å
O ×4 at 0.9414 0.8688 0.3726; neighbours 1 P at 1.45 Å
O ×4 at 0.8196 0.4561 0.1789; neighbours 2 P at 1.55–1.62 Å
O ×4 at 0.4611 0.4559 0.3216; neighbours 2 P at 1.57–1.60 Å
Volume 222.5 Å³ per formula unit, formation energy -3686 kJ/mol

---

# Crystal structure

Cr3P4O14
Space group P-1 (No. 2), 42 atoms in the conventional cell
Cell: a = 4.703 Å, b = 7.798 Å, c = 12.653 Å, α = 89.71 °, β = 89.61 °, γ = 88.02 °
Cr ×2 at 0.7648 0.9903 0.7299
Cr ×2 at 0.7142 0.4902 0.7642
Cr ×1 at 0.0000 0.0000 0.5000
Cr ×1 at 0.5000 0.5000 0.0000
P ×2 at 0.2377 0.2363 0.8437
P ×2 at 0.2369 0.7064 0.6515
P ×2 at 0.5010 0.2546 0.5613
P ×2 at 0.0238 0.2477 0.0623
O ×2 at 0.6515 0.3426 0.4637
O ×2 at 0.2024 0.2106 0.5340
O ×2 at 0.0570 0.1157 0.1456
O ×2 at 0.0196 0.5800 0.6812
O ×2 at 0.8149 0.8268 0.0386
O ×2 at 0.3226 0.9131 0.4170
O ×2 at 0.5963 0.5956 0.1401
O ×2 at 0.4728 0.6225 0.3499
O ×2 at 0.9521 0.2779 0.7929
O ×2 at 0.5918 0.9012 0.2093
O ×2 at 0.2767 0.7055 0.9676
O ×2 at 0.1868 0.4131 0.0911
O ×2 at 0.8939 0.1099 0.3625
O ×2 at 0.5089 0.2942 0.2751
Volume 231.9 Å³ per formula unit, formation energy −4977 kJ/mol